Crystal structures (calculated, from a machine-learned potential, ±0.03 eV/atom)

BaMn2Ru4O11
Space group Cc (No. 9), 72 atoms in the conventional cell
Cell: a = 5.917 Å, b = 10.051 Å, c = 13.456 Å, β = 90.44 °
Ba ×4 at 0.9981 0.6678 0.2547
Mn ×4 at 0.9946 0.6661 0.7340
Mn ×4 at 0.7557 0.2541 0.9994
Ru ×4 at 0.7645 0.7438 0.9986
Ru ×4 at 0.9939 0.5138 0.9990
Ru ×4 at 0.4961 0.4998 0.1523
Ru ×4 at 0.4932 0.5012 0.8513
O ×4 at 0.2751 0.4250 0.2495
O ×4 at 0.7126 0.4239 0.2526
O ×4 at 0.9909 0.1462 0.2519
O ×4 at 0.0001 0.6656 0.5742
O ×4 at 0.0237 0.3220 0.4147
O ×4 at 0.7545 0.5862 0.0872
O ×4 at 0.2455 0.5960 0.0803
O ×4 at 0.0150 0.8269 0.0791
O ×4 at 0.2383 0.4165 0.9257
O ×4 at 0.7517 0.4169 0.9222
O ×4 at 0.9965 0.1720 0.9232
Volume 200.1 Å³ per formula unit, formation energy -1.559 eV/atom

---

BaMn5S6O24
Space group P-3 (No. 147), 108 atoms in the conventional cell
Cell: a = 14.477 Å, c = 7.589 Å
Ba ×2 at 0.6667 0.3333 0.9976
Ba ×1 at 0.0000 0.0000 0.5000
Mn ×6 at 0.9963 0.3477 0.9654
Mn ×6 at 0.6805 0.6839 0.5517
Mn ×2 at 0.6667 0.3333 0.4958
Mn ×1 at 0.0000 0.0000 0.0000
S ×6 at 0.8687 0.0976 0.7605
S ×6 at 0.5607 0.7939 0.7404
S ×6 at 0.8936 0.4627 0.7351
O ×6 at 0.4558 0.6998 0.7034
O ×6 at 0.8888 0.5025 0.9130
O ×6 at 0.8363 0.0588 0.5778
O ×6 at 0.6241 0.0796 0.6032
O ×6 at 0.9603 0.0844 0.8052
O ×6 at 0.9743 0.4281 0.7406
O ×6 at 0.9037 0.2130 0.7661
O ×6 at 0.5515 0.8439 0.9040
O ×6 at 0.5936 0.8663 0.5919
O ×6 at 0.7889 0.3694 0.6961
O ×6 at 0.6394 0.7577 0.7670
O ×6 at 0.7811 0.0377 0.8814
Volume 459.1 Å³ per formula unit, formation energy -2.001 eV/atom

---

Ba3MnSb2O9
Space group C2/c (No. 15), 60 atoms in the conventional cell
Cell: a = 5.876 Å, b = 10.175 Å, c = 14.545 Å, β = 90.70 °
Ba ×8 at 0.4944 0.8329 0.4108
Ba ×4 at 0.5000 0.4984 0.2500
Mn ×4 at 0.0000 0.0000 0.0000
Sb ×8 at 0.4912 0.1662 0.3474
O ×8 at 0.2377 0.0855 0.4072
O ×8 at 0.7241 0.0854 0.4217
O ×8 at 0.4812 0.3289 0.4140
O ×4 at 0.5000 0.9815 0.7500
O ×8 at 0.7210 0.7602 0.7555
Volume 217.4 Å³ per formula unit, formation energy -2.510 eV/atom